## Relaxed crystal structures (calculated, machine-learned potential, ±5 kJ/mol per atom)

### SrAlO2F4
Space group Cc (No. 9), 64 atoms in the conventional cell
Cell: a = 11.771 Å, b = 5.927 Å, c = 14.039 Å, β = 105.51 °
Sr ×4 at 0.8261 0.8782 0.6261; neighbours 6 F at 2.37–2.57 Å, 2 O at 2.68–2.96 Å
Sr ×4 at 0.1878 0.8399 0.8405; neighbours 7 F at 2.33–2.62 Å, 1 O at 3.33 Å
Al ×4 at 0.3830 0.3987 0.9079; neighbours 4 F at 1.72–1.81 Å, 2 O at 1.89–1.93 Å
Al ×4 at 0.1148 0.9380 0.5906; neighbours 4 F at 1.73–1.83 Å, 2 O at 1.87–1.91 Å
O ×4 at 0.4790 0.6270 0.9894; neighbours 1 O at 1.57 Å, 2 Al at 1.87–1.93 Å, 1 Sr at 2.96 Å
O ×4 at 0.9716 0.1033 0.5420; neighbours 1 O at 1.57 Å, 2 Al at 1.89–1.91 Å, 1 Sr at 2.68 Å
O ×4 at 0.9600 0.3651 0.7247; neighbours 1 O at 1.21 Å
O ×4 at 0.0452 0.3496 0.7947; neighbours 1 O at 1.21 Å, 1 Sr at 3.33 Å
F ×4 at 0.3174 0.5407 0.7934; neighbours 1 Al at 1.80 Å, 2 Sr at 2.54–2.57 Å
F ×4 at 0.1993 0.0983 0.6924; neighbours 1 Al at 1.78 Å, 2 Sr at 2.57–2.62 Å
F ×4 at 0.2038 0.7025 0.6027; neighbours 1 Al at 1.73 Å, 1 Sr at 2.37 Å
F ×4 at 0.3205 0.1343 0.8962; neighbours 1 Al at 1.72 Å, 1 Sr at 2.33 Å
F ×4 at 0.0421 0.8139 0.6780; neighbours 1 Al at 1.83 Å, 2 Sr at 2.47–2.48 Å
F ×4 at 0.9948 0.8103 0.8560; neighbours 1 Al at 1.75 Å, 1 Sr at 2.35 Å
F ×4 at 0.7627 0.9792 0.4479; neighbours 1 Al at 1.81 Å, 2 Sr at 2.43–2.49 Å
F ×4 at 0.6923 0.4112 0.0176; neighbours 1 Al at 1.78 Å, 2 Sr at 2.51–2.54 Å
Volume 118.0 Å³ per formula unit, formation energy -2440 kJ/mol

---

### Mo3N2Cl11
Space group Pca2_1 (No. 29), 64 atoms in the conventional cell
Cell: a = 12.405 Å, b = 9.808 Å, c = 13.282 Å
Mo ×4 at 0.6824 0.8810 0.7387; neighbours 1 N at 1.67 Å, 5 Cl at 2.25–2.77 Å
Mo ×4 at 0.7623 0.2147 0.8209; neighbours 1 N at 1.67 Å, 5 Cl at 2.25–2.78 Å
Mo ×4 at 0.9685 0.6687 0.4285; neighbours 2 N at 2.11–2.14 Å, 4 Cl at 2.24–2.26 Å
N ×4 at 0.8797 0.2629 0.8715; neighbours 2 Mo at 1.67–2.14 Å
N ×4 at 0.3940 0.2168 0.3130; neighbours 2 Mo at 1.67–2.11 Å
Cl ×4 at 0.6516 0.2721 0.9491; neighbours 1 Mo at 2.26 Å
Cl ×4 at 0.9233 0.0839 0.2537; neighbours 2 Mo at 2.39–2.78 Å
Cl ×4 at 0.2000 0.3878 0.9784; neighbours 1 Mo at 2.26 Å
Cl ×4 at 0.7619 0.3919 0.2159; neighbours 1 Mo at 2.25 Å
Cl ×4 at 0.8893 0.8325 0.0874; neighbours 1 Mo at 2.25 Å
Cl ×4 at 0.8301 0.7456 0.7306; neighbours 1 Mo at 2.27 Å
Cl ×4 at 0.4778 0.1286 0.5062; neighbours 1 Mo at 2.24 Å
Cl ×4 at 0.5082 0.5216 0.8000; neighbours 1 Mo at 2.25 Å
Cl ×4 at 0.7692 0.9829 0.8935; neighbours 2 Mo at 2.47–2.53 Å
Cl ×4 at 0.4520 0.5344 0.0447; neighbours 1 Mo at 2.26 Å
Cl ×4 at 0.1758 0.9179 0.1773; neighbours 2 Mo at 2.43–2.77 Å
Volume 404.0 Å³ per formula unit, formation energy -1161 kJ/mol

---

### PmNdIr2
Space group Fm-3m (No. 225), 16 atoms in the conventional cell
Cell: a = 6.950 Å
Pm ×4 at 0.0000 0.0000 0.5000; neighbours 8 Ir at 3.01 Å, 6 Nd at 3.47 Å, 12 Pm at 4.91 Å
Nd ×4 at 0.0000 0.5000 0.5000; neighbours 8 Ir at 3.01 Å, 6 Pm at 3.47 Å, 12 Nd at 4.91 Å
Ir ×8 at 0.2500 0.7500 0.2500; neighbours 4 Pm at 3.01 Å, 4 Nd at 3.01 Å, 6 Ir at 3.47 Å
Volume 83.9 Å³ per formula unit, formation energy -232 kJ/mol

---

### MgTi3P4O14
Space group P2_1/c (No. 14), 44 atoms in the conventional cell
Cell: a = 7.216 Å, b = 7.362 Å, c = 9.669 Å, β = 110.01 °
Mg ×2 at 0.5000 0.0000 0.5000; neighbours 6 O at 2.17–2.30 Å
Ti ×4 at 0.1775 0.1509 0.0121; neighbours 6 O at 2.10–2.24 Å, 1 Ti at 2.86 Å
Ti ×2 at 0.0000 0.0000 0.5000; neighbours 6 O at 2.10–2.38 Å, 2 Ti at 2.86 Å
P ×4 at 0.5710 0.9187 0.1990; neighbours 4 O at 1.48–1.60 Å
P ×4 at 0.8514 0.2059 0.1809; neighbours 4 O at 1.51–1.58 Å
O ×4 at 0.7932 0.3857 0.1006; neighbours 1 P at 1.52 Å, 1 Mg at 2.17 Å, 1 Ti at 2.21 Å
O ×4 at 0.3261 0.3994 0.1328; neighbours 1 P at 1.55 Å, 1 Mg at 2.21 Å, 2 Ti at 2.24–2.38 Å
O ×4 at 0.6285 0.7697 0.1123; neighbours 1 P at 1.52 Å, 1 Ti at 2.21 Å, 1 Mg at 2.30 Å
O ×4 at 0.6481 0.1072 0.1561; neighbours 2 P at 1.58–1.60 Å
O ×4 at 0.3567 0.5458 0.6603; neighbours 1 P at 1.48 Å, 1 Ti at 2.13 Å
O ×4 at 0.0457 0.7882 0.6537; neighbours 1 P at 1.52 Å, 2 Ti at 2.10 Å
O ×4 at 0.9657 0.4123 0.6107; neighbours 1 P at 1.51 Å, 2 Ti at 2.11–2.17 Å
Volume 241.3 Å³ per formula unit, formation energy -5543 kJ/mol

---

### NaSi2O8
Space group P2_1 (No. 4), 44 atoms in the conventional cell
Cell: a = 4.636 Å, b = 7.473 Å, c = 19.021 Å, β = 90.36 °
Na ×2 at 0.9042 0.1728 0.8539; neighbours 6 O at 2.24–2.84 Å
Na ×2 at 0.9108 0.6724 0.6459; neighbours 6 O at 2.24–2.86 Å
Si ×2 at 0.8295 0.5877 0.4632; neighbours 4 O at 1.58–1.72 Å
Si ×2 at 0.3471 0.4856 0.5557; neighbours 4 O at 1.55–1.65 Å
Si ×2 at 0.6548 0.4858 0.0558; neighbours 4 O at 1.55–1.65 Å
Si ×2 at 0.1675 0.5878 0.9633; neighbours 4 O at 1.58–1.72 Å
O ×2 at 0.7653 0.2798 0.0678; neighbours 2 Si at 1.58–1.64 Å
O ×2 at 0.7599 0.7797 0.4324; neighbours 2 Si at 1.58–1.63 Å
O ×2 at 0.5578 0.4727 0.4869; neighbours 2 Si at 1.59–1.64 Å
O ×2 at 0.0625 0.5955 0.5254; neighbours 2 Si at 1.60–1.65 Å, 1 Na at 2.47 Å
O ×2 at 0.9382 0.5954 0.0255; neighbours 2 Si at 1.60–1.65 Å, 1 Na at 2.47 Å
O ×2 at 0.4410 0.4733 0.9869; neighbours 2 Si at 1.59–1.64 Å
O ×2 at 0.9601 0.4617 0.3950; neighbours 1 O at 1.35 Å, 1 Si at 1.72 Å, 1 Na at 2.38 Å
O ×2 at 0.4608 0.5790 0.6232; neighbours 1 Si at 1.55 Å, 2 Na at 2.24–2.68 Å
O ×2 at 0.5447 0.5794 0.1233; neighbours 1 Si at 1.55 Å, 2 Na at 2.24–2.68 Å
O ×2 at 0.0337 0.4613 0.8952; neighbours 1 O at 1.35 Å, 1 Si at 1.72 Å, 1 Na at 2.37 Å
O ×2 at 0.4279 0.2577 0.7284; neighbours 1 O at 1.20 Å
O ×2 at 0.1733 0.5503 0.3623; neighbours 1 O at 1.35 Å, 1 Na at 2.86 Å
O ×2 at 0.8181 0.5490 0.8624; neighbours 1 O at 1.35 Å, 1 Na at 2.84 Å
O ×2 at 0.5635 0.2610 0.2289; neighbours 1 O at 1.20 Å
O ×2 at 0.8075 0.3045 0.2425; neighbours 1 O at 1.20 Å, 1 Na at 2.68 Å
O ×2 at 0.8091 0.8083 0.2571; neighbours 1 O at 1.20 Å, 1 Na at 2.70 Å
Volume 164.7 Å³ per formula unit, formation energy -1954 kJ/mol

---

### CoGe
Space group Cm (No. 8), 16 atoms in the conventional cell
Cell: a = 12.348 Å, b = 3.781 Å, c = 4.810 Å, β = 101.56 °
Co ×2 at 0.1148 0.0000 0.7294; neighbours 4 Co at 2.36 Å, 8 Ge at 2.41–3.16 Å
Co ×2 at 0.1432 0.5000 0.0285; neighbours 5 Co at 2.30–2.72 Å, 6 Ge at 2.38–2.66 Å
Co ×2 at 0.6791 0.0000 0.5155; neighbours 5 Co at 2.30–3.23 Å, 6 Ge at 2.31–2.67 Å
Co ×2 at 0.9339 0.5000 0.1263; neighbours 7 Ge at 2.37–2.49 Å, 2 Co at 2.72–3.23 Å
Ge ×2 at 0.7707 0.5000 0.3151; neighbours 7 Co at 2.37–3.08 Å, 4 Ge at 2.65–2.88 Å
Ge ×2 at 0.9840 0.5000 0.6550; neighbours 6 Co at 2.38–2.63 Å, 1 Ge at 2.81 Å
Ge ×2 at 0.0521 0.0000 0.2209; neighbours 8 Co at 2.38–2.67 Å, 1 Ge at 2.65 Å
Ge ×2 at 0.8217 0.0000 0.9093; neighbours 6 Co at 2.31–3.16 Å, 2 Ge at 2.88 Å
Volume 27.5 Å³ per formula unit, formation energy 11 kJ/mol


## Relaxed crystal structure (±0.05 eV per atom)

K2Pr2H3S4O18
Space group P2_1/c (No. 14), 116 atoms in the conventional cell
Cell: a = 10.763 Å, b = 15.279 Å, c = 9.970 Å, β = 111.89 °
K ×4 at 0.1505 0.3286 0.6692; neighbours 10 O at 2.63–3.55 Å
K ×4 at 0.6509 0.4197 0.6732; neighbours 9 O at 2.75–3.10 Å
Pr ×4 at 0.5014 0.1704 0.7306; neighbours 9 O at 2.35–2.61 Å
Pr ×4 at 0.9920 0.0738 0.7334; neighbours 9 O at 2.40–2.70 Å
H ×4 at 0.4990 0.4733 0.8688; neighbours 1 O at 0.97 Å
H ×4 at 0.3773 0.4895 0.7306; neighbours 1 O at 0.97 Å
H ×4 at 0.8542 0.2491 0.7208; neighbours 1 O at 0.99 Å
S ×4 at 0.8341 0.0738 0.9497; neighbours 4 O at 1.47 Å
S ×4 at 0.1527 0.4097 0.0339; neighbours 4 O at 1.46–1.48 Å
S ×4 at 0.6568 0.3341 0.0163; neighbours 4 O at 1.46–1.49 Å
S ×4 at 0.3409 0.1683 0.9395; neighbours 4 O at 1.47 Å
O ×4 at 0.7050 0.1168 0.9224; neighbours 1 S at 1.47 Å, 1 Pr at 2.45 Å, 1 K at 2.83 Å
O ×4 at 0.8827 0.4611 0.5974; neighbours 1 S at 1.47 Å, 1 Pr at 2.44 Å, 2 K at 2.93–3.37 Å
O ×4 at 0.9327 0.1359 0.9336; neighbours 1 S at 1.48 Å, 1 Pr at 2.50 Å, 1 K at 2.68 Å
O ×4 at 0.8176 0.0043 0.8412; neighbours 1 S at 1.48 Å, 1 Pr at 2.70 Å, 1 K at 2.71 Å
O ×4 at 0.1016 0.4350 0.8811; neighbours 1 S at 1.47 Å, 1 Pr at 2.44 Å, 1 K at 2.87 Å
O ×4 at 0.1483 0.0152 0.6263; neighbours 1 S at 1.48 Å, 1 Pr at 2.47 Å, 1 K at 2.75 Å
O ×4 at 0.0678 0.1586 0.5614; neighbours 1 S at 1.48 Å, 1 Pr at 2.52 Å, 1 K at 2.82 Å
O ×4 at 0.2904 0.1215 0.5732; neighbours 1 S at 1.46 Å, 1 Pr at 2.35 Å
O ×4 at 0.7798 0.1144 0.5546; neighbours 1 S at 1.46 Å, 1 Pr at 2.40 Å
O ×4 at 0.5450 0.1099 0.5163; neighbours 1 S at 1.48 Å, 1 Pr at 2.53 Å
O ×4 at 0.6271 0.2951 0.8739; neighbours 1 S at 1.46 Å, 1 Pr at 2.46 Å, 1 K at 2.84 Å
O ×4 at 0.6725 0.2333 0.6295; neighbours 1 S at 1.49 Å, 1 Pr at 2.59 Å, 1 K at 2.90 Å
O ×4 at 0.4199 0.0943 0.9165; neighbours 1 S at 1.48 Å, 1 Pr at 2.60 Å, 2 K at 2.83 Å
O ×4 at 0.3957 0.3048 0.5921; neighbours 1 S at 1.47 Å, 1 Pr at 2.50 Å, 2 K at 3.03–3.10 Å
O ×4 at 0.1996 0.1444 0.9004; neighbours 1 S at 1.47 Å, 1 Pr at 2.48 Å, 2 K at 2.95–3.55 Å
O ×4 at 0.3550 0.2393 0.8457; neighbours 1 S at 1.48 Å, 1 Pr at 2.50 Å, 1 K at 2.63 Å
O ×4 at 0.4728 0.5007 0.7741; neighbours 2 H at 0.97 Å, 1 Pr at 2.61 Å, 1 K at 2.77 Å
O ×4 at 0.9489 0.2431 0.7322; neighbours 1 H at 0.99 Å, 1 Pr at 2.63 Å, 1 K at 2.80 Å
Volume 380.3 Å³ per formula unit, formation energy -60.20 eV per formula unit